# Polymorphs of CoZr3F6 (computed, machine-learned potential, ±6 kJ/mol)

1) P1, 148.3 Å³ per formula unit, relative energy 0.0 kJ/mol
   Zr: 4 F at 2.08–2.12 Å
   F: 2 Zr at 2.08–2.12 Å

2) P1, 153.5 Å³ per formula unit, relative energy 152.6 kJ/mol
   Zr: 4 to 5 F at 2.06–2.30 Å
   Co: 1 F at 2.09 Å
   F: 2 to 3 Zr at 2.06–2.30 Å, 0 to 1 Co at 2.09 Å